## Relaxed crystal structures (calculated, from a machine-learned potential, ±0.05 eV per atom)

### AgNdP4O12
Space group P2_1/c (No. 14), 72 atoms in the conventional cell
Cell: a = 7.239 Å, b = 13.057 Å, c = 12.195 Å, β = 125.90 °
Nd ×4 at 0.4635 0.7850 0.4767
Ag ×4 at 0.0664 0.7228 0.0665
P ×4 at 0.9935 0.5994 0.2475
P ×4 at 0.4321 0.9115 0.1973
P ×4 at 0.8845 0.8862 0.2623
P ×4 at 0.6590 0.6278 0.3067
O ×4 at 0.9188 0.9859 0.2028
O ×4 at 0.1969 0.6656 0.2972
O ×4 at 0.9047 0.6229 0.3369
O ×4 at 0.8064 0.6031 0.1000
O ×4 at 0.6473 0.5229 0.3687
O ×4 at 0.7029 0.9216 0.2885
O ×4 at 0.3638 0.8929 0.2890
O ×4 at 0.3499 0.8393 0.0831
O ×4 at 0.0959 0.8589 0.3966
O ×4 at 0.7851 0.8082 0.1539
O ×4 at 0.6736 0.7120 0.3937
O ×4 at 0.4793 0.6313 0.1588
Volume 233.5 Å³ per formula unit, formation energy -46.29 eV per formula unit

### NdAgPb
Space group P6_3mc (No. 186), 6 atoms in the conventional cell
Cell: a = 4.780 Å, c = 7.569 Å
Nd ×2 at 0.0000 0.0000 0.5146
Ag ×2 at 0.3333 0.6667 0.8169
Pb ×2 at 0.6667 0.3333 0.7320
Volume 74.9 Å³ per formula unit, formation energy -1.84 eV per formula unit
Same arrangement of atoms: CeAgSn, ErZnTl, PrAuPb, SmPdSb

### NdAgPb
Space group P-3m1 (No. 164), 6 atoms in the conventional cell
Cell: a = 4.877 Å, c = 7.599 Å
Nd ×2 at 0.0000 0.0000 0.2221
Ag ×2 at 0.3333 0.6667 0.0068
Pb ×2 at 0.6667 0.3333 0.5698
Volume 78.2 Å³ per formula unit, formation energy -0.93 eV per formula unit
Same arrangement of atoms: NdCdIn, NdAuSn, CeAgPb, SmCdIn

### Nd2RuAg
Space group Fm-3m (No. 225), 16 atoms in the conventional cell
Cell: a = 7.129 Å
Nd ×8 at 0.2500 0.7500 0.7500
Ag ×4 at 0.0000 0.5000 0.0000
Ru ×4 at 0.5000 0.5000 0.0000
Volume 90.6 Å³ per formula unit, formation energy -0.88 eV per formula unit
Same arrangement of atoms: TaOs2Zn, CrFe2Al, Hf2RePd, Y2RhPd


## Relaxed crystal structures (±5 kJ/mol per atom)

### AgNd5S8
Space group I-4 (No. 82), 28 atoms in the conventional cell
Cell: a = 8.423 Å, c = 8.499 Å
Nd ×8 at 0.6310 0.7511 0.3683; neighbours 8 S at 2.80–3.09 Å
Nd ×2 at 0.0000 0.5000 0.2500; neighbours 8 S at 2.81–2.99 Å
Ag ×2 at 0.5000 0.5000 0.0000; neighbours 8 S at 2.81–3.15 Å
S ×8 at 0.9297 0.6778 0.5467; neighbours 1 Ag at 2.81 Å, 5 Nd at 2.81–3.09 Å
S ×8 at 0.5773 0.6816 0.6854; neighbours 5 Nd at 2.80–3.05 Å, 1 Ag at 3.15 Å
Volume 301.5 Å³ per formula unit, formation energy −2925 kJ/mol

### Nd2AgSb3
Space group P1 (No. 1), 6 atoms in the conventional cell
Cell: a = 4.231 Å, b = 4.250 Å, c = 9.837 Å, α = 89.83 °, β = 79.12 °, γ = 89.93 °
Nd ×1 at 0.4710 0.6672 0.7972; neighbours 8 Sb at 3.16–4.13 Å, 2 Ag at 3.57 Å, 6 Nd at 4.23–4.67 Å
Nd ×1 at 0.6968 0.6664 0.2036; neighbours 8 Sb at 3.15–4.16 Å, 2 Ag at 3.56 Å, 6 Nd at 4.23–4.67 Å
Ag ×1 at 0.5839 0.1662 0.5000; neighbours 4 Sb at 2.73–2.83 Å, 4 Nd at 3.56–3.58 Å
Sb ×1 at 0.1504 0.1656 0.3132; neighbours 2 Ag at 2.73–2.83 Å, 1 Sb at 3.15 Å, 4 Nd at 3.17 Å
Sb ×1 at 0.0173 0.1679 0.6865; neighbours 2 Ag at 2.73–2.83 Å, 1 Sb at 3.14 Å, 4 Nd at 3.18–3.19 Å
Sb ×1 at 0.0806 0.1668 0.9995; neighbours 2 Sb at 3.14 Å, 8 Nd at 3.15–4.16 Å
Volume 173.7 Å³ per formula unit, formation energy −440 kJ/mol

### AgNd5Se8
Space group I-4 (No. 82), 28 atoms in the conventional cell
Cell: a = 8.740 Å, c = 8.857 Å
Nd ×8 at 0.8709 0.2516 0.1315; neighbours 8 Se at 2.92–3.21 Å
Nd ×2 at 0.0000 0.5000 0.7500; neighbours 8 Se at 2.93–3.11 Å
Ag ×2 at 0.5000 0.5000 0.0000; neighbours 8 Se at 2.89–3.26 Å
Se ×8 at 0.0704 0.6798 0.4545; neighbours 1 Ag at 2.89 Å, 5 Nd at 2.92–3.21 Å
Se ×8 at 0.3196 0.4227 0.6866; neighbours 5 Nd at 2.92–3.14 Å, 1 Ag at 3.26 Å
Volume 338.3 Å³ per formula unit, formation energy −2683 kJ/mol

### Nd2AgSi3
Space group Imm2 (No. 44), 12 atoms in the conventional cell
Cell: a = 4.019 Å, b = 4.296 Å, c = 14.386 Å
Nd ×2 at 0.0000 0.0000 0.1329; neighbours 10 Si at 3.12–3.21 Å, 2 Ag at 3.18 Å, 8 Nd at 3.92–4.39 Å
Nd ×2 at 0.5000 0.0000 0.3668; neighbours 8 Si at 3.13–3.23 Å, 4 Ag at 3.24 Å, 8 Nd at 3.92–4.39 Å
Si ×2 at 0.5000 0.5000 0.2044; neighbours 3 Si at 2.32–2.37 Å, 6 Nd at 3.12–3.17 Å
Si ×2 at 0.5000 0.5000 0.0429; neighbours 1 Si at 2.32 Å, 2 Ag at 2.45 Å, 6 Nd at 3.21–3.23 Å
Si ×2 at 0.0000 0.5000 0.2918; neighbours 2 Si at 2.37 Å, 1 Ag at 2.44 Å, 6 Nd at 3.13 Å
Ag ×2 at 0.0000 0.5000 0.4613; neighbours 3 Si at 2.44 Å, 6 Nd at 3.18–3.24 Å
Volume 124.2 Å³ per formula unit, formation energy −399 kJ/mol

### NdAgSn
Space group P6_3mc (No. 186), 6 atoms in the conventional cell
Cell: a = 4.722 Å, c = 7.552 Å
Nd ×2 at 0.0000 0.0000 0.7595; neighbours 6 Ag at 3.12–3.54 Å, 6 Sn at 3.19–3.46 Å, 8 Nd at 3.78–4.72 Å
Ag ×2 at 0.6667 0.3333 0.9598; neighbours 4 Sn at 2.79–3.17 Å, 6 Nd at 3.12–3.54 Å
Sn ×2 at 0.3333 0.6667 0.0407; neighbours 4 Ag at 2.79–3.17 Å, 6 Nd at 3.19–3.46 Å
Volume 72.9 Å³ per formula unit, formation energy −212 kJ/mol

### NdAgZn2
Space group Fm-3m (No. 225), 16 atoms in the conventional cell
Cell: a = 6.756 Å
Nd ×4 at 0.5000 0.0000 0.0000; neighbours 8 Zn at 2.93 Å, 6 Ag at 3.38 Å, 12 Nd at 4.78 Å
Zn ×8 at 0.7500 0.7500 0.7500; neighbours 4 Nd at 2.93 Å, 4 Ag at 2.93 Å
Ag ×4 at 0.5000 0.5000 0.0000; neighbours 8 Zn at 2.93 Å, 6 Nd at 3.38 Å
Volume 77.1 Å³ per formula unit, formation energy −110 kJ/mol